Ni3Si polymorphs (computed, from a machine-learned potential, ±0.6 kcal/mol)

1) Pm-3m, 42.4 Å³ per formula unit, relative energy 0.0 kcal/mol
   Si: 12 Ni at 2.47 Å
   Ni: 8 Ni at 2.47 Å, 4 Si at 2.47 Å

2) R-3m, 43.8 Å³ per formula unit, relative energy 28.6 kcal/mol
   Si: 6 Ni at 2.33 Å, 6 Si at 2.57 Å
   Ni: 3 Si at 2.33 Å, 9 Ni at 2.51–2.57 Å
   Ni: 12 Ni at 2.51–2.57 Å


Relaxed crystal structures (±0.05 eV/atom)

Ni3ZnSi2
Space group P1 (No. 1), 24 atoms in the conventional cell
Cell: a = 4.503 Å, b = 4.504 Å, c = 13.567 Å, α = 89.35 °, β = 88.39 °, γ = 89.33 °
Zn ×1; neighbours 7 Ni at 2.44–2.54 Å, 2 Zn at 2.67–2.71 Å, 4 Si at 2.71–2.81 Å
Zn ×1; neighbours 7 Ni at 2.40–2.48 Å, 6 Si at 2.75–2.79 Å
Zn ×1; neighbours 7 Ni at 2.43–2.48 Å, 6 Si at 2.74–2.76 Å
Zn ×1; neighbours 7 Ni at 2.42–2.56 Å, 2 Zn at 2.67–2.71 Å, 4 Si at 2.75–2.81 Å
Si ×1; neighbours 7 Ni at 2.28–2.50 Å, 2 Zn at 2.75 Å
Si ×1; neighbours 7 Ni at 2.29–2.51 Å, 2 Zn at 2.74 Å
Si ×1; neighbours 7 Ni at 2.31–2.52 Å, 3 Zn at 2.71–2.81 Å
Si ×1; neighbours 7 Ni at 2.23–2.55 Å, 3 Zn at 2.76–2.80 Å
Si ×1; neighbours 7 Ni at 2.29–2.48 Å, 2 Zn at 2.75 Å
Si ×1; neighbours 7 Ni at 2.29–2.58 Å, 4 Zn at 2.75–2.81 Å
Si ×1; neighbours 7 Ni at 2.29–2.50 Å, 2 Zn at 2.75 Å
Si ×1; neighbours 7 Ni at 2.25–2.49 Å, 2 Zn at 2.76–2.81 Å
Ni ×1; neighbours 4 Si at 2.32–2.47 Å, 3 Zn at 2.42–2.48 Å, 6 Ni at 2.67–3.06 Å
Ni ×1; neighbours 6 Si at 2.36–2.46 Å, 1 Zn at 2.44 Å, 6 Ni at 2.64–2.87 Å
Ni ×1; neighbours 6 Si at 2.35–2.52 Å, 1 Zn at 2.43 Å, 6 Ni at 2.61–2.87 Å
Ni ×1; neighbours 4 Si at 2.31–2.45 Å, 3 Zn at 2.44–2.46 Å, 6 Ni at 2.74–2.97 Å
Ni ×1; neighbours 5 Si at 2.28–2.58 Å, 2 Zn at 2.45–2.48 Å, 6 Ni at 2.64–2.87 Å
Ni ×1; neighbours 5 Si at 2.29–2.50 Å, 2 Zn at 2.44–2.47 Å, 6 Ni at 2.65–2.85 Å
Ni ×1; neighbours 3 Si at 2.23–2.49 Å, 4 Zn at 2.40–2.48 Å, 6 Ni at 2.67–2.97 Å
Ni ×1; neighbours 5 Si at 2.29–2.50 Å, 2 Zn at 2.44–2.48 Å, 6 Ni at 2.66–2.87 Å
Ni ×1; neighbours 5 Si at 2.31–2.51 Å, 2 Zn at 2.47 Å, 6 Ni at 2.67–2.87 Å
Ni ×1; neighbours 4 Si at 2.25–2.50 Å, 3 Zn at 2.50–2.56 Å, 6 Ni at 2.61–3.06 Å
Ni ×1; neighbours 4 Si at 2.29–2.50 Å, 3 Zn at 2.41–2.49 Å, 6 Ni at 2.72–2.85 Å
Ni ×1; neighbours 5 Si at 2.29–2.48 Å, 2 Zn at 2.44–2.48 Å, 6 Ni at 2.67–2.87 Å
Volume 68.8 Å³ per formula unit, formation energy -0.438 eV/atom

---

Zr2Ni3Si
Space group P6_3/mmc (No. 194), 12 atoms in the conventional cell
Cell: a = 5.004 Å, c = 7.792 Å
Zr ×4; neighbours 9 Ni at 2.77–2.93 Å, 3 Si at 2.92 Å, 4 Zr at 3.01–3.06 Å
Si ×2; neighbours 6 Ni at 2.43 Å, 6 Zr at 2.92 Å
Ni ×6; neighbours 2 Si at 2.43 Å, 4 Ni at 2.49–2.51 Å, 6 Zr at 2.77–2.93 Å
Volume 84.5 Å³ per formula unit, formation energy -0.645 eV/atom

---

Zr6Ni16Si7
Space group Fm-3m (No. 225), 116 atoms in the conventional cell
Cell: a = 11.417 Å
Zr ×24; neighbours 8 Ni at 2.76 Å, 5 Si at 2.90–3.34 Å, 4 Zr at 3.35 Å
Si ×24; neighbours 8 Ni at 2.33–2.52 Å, 4 Zr at 2.90 Å
Si ×4; neighbours 8 Ni at 2.34 Å, 6 Zr at 3.34 Å
Ni ×32; neighbours 3 Si at 2.33 Å, 6 Ni at 2.56–2.60 Å, 3 Zr at 2.77 Å
Ni ×32; neighbours 4 Si at 2.34–2.52 Å, 6 Ni at 2.56–2.70 Å, 3 Zr at 2.76 Å
Volume 372.1 Å³ per formula unit, formation energy -0.776 eV/atom

---

Zr2Ni3Si4
Space group Cmce (No. 64), 36 atoms in the conventional cell
Cell: a = 5.195 Å, b = 13.714 Å, c = 6.852 Å
Zr ×8; neighbours 8 Si at 2.78–3.04 Å, 7 Ni at 2.85–3.19 Å, 3 Zr at 3.17–3.33 Å
Si ×8; neighbours 3 Ni at 2.28–2.31 Å, 2 Si at 2.60 Å, 4 Zr at 2.78–2.81 Å
Si ×8; neighbours 5 Ni at 2.36–2.50 Å, 4 Zr at 2.80–3.04 Å
Ni ×4; neighbours 6 Si at 2.31–2.50 Å, 6 Zr at 3.04–3.10 Å
Ni ×8; neighbours 5 Si at 2.28–2.38 Å, 2 Ni at 2.60 Å, 4 Zr at 2.85–3.19 Å
Volume 122.0 Å³ per formula unit, formation energy -0.801 eV/atom


Li2NiSiO4 polymorphs (±5 kJ/mol)

A) P1, 83.5 Å³ per formula unit, relative energy 21.2 kJ/mol; a = 5.087 Å, b = 5.390 Å, c = 6.103 Å, α = 89.8 °, β = 90.0 °, γ = 86.9 °
   Li: 4 O at 1.89–2.11 Å
   Si: 4 O at 1.63 Å
   Ni: 4 O at 1.93–1.97 Å
   O: 1 Si at 1.63 Å, 2 Li at 1.89–2.11 Å, 1 Ni at 1.93–1.97 Å
B) Pmn2_1, 79.1 Å³ per formula unit, relative energy 0.0 kJ/mol; a = 6.254 Å, b = 5.255 Å, c = 4.815 Å
   Li: 4 O at 1.92–1.96 Å
   Si: 4 O at 1.63 Å
   Ni: 4 O at 1.96–1.98 Å
   O: 1 Si at 1.63 Å, 2 Li at 1.92–1.96 Å, 1 Ni at 1.96–1.98 Å
C) Pna2_1, 82.1 Å³ per formula unit, relative energy 12.9 kJ/mol; a = 10.914 Å, b = 4.909 Å, c = 6.126 Å
   Li: 4 O at 1.90–2.01 Å
   Si: 4 O at 1.62–1.64 Å
   Ni: 4 O at 1.95–1.99 Å
   O: 1 Si at 1.62–1.64 Å, 1 Ni at 1.95–1.99 Å, 2 Li at 1.90–2.01 Å
D) P-1, 81.5 Å³ per formula unit, relative energy 10.5 kJ/mol; a = 4.897 Å, b = 6.150 Å, c = 10.836 Å, α = 87.1 °, β = 89.5 °, γ = 88.9 °
   Li: 4 O at 1.88–2.03 Å
   Si: 4 O at 1.62–1.65 Å
   Ni: 4 O at 1.94–2.00 Å
   O: 1 Si at 1.62–1.65 Å, 2 Li at 1.88–2.03 Å, 1 Ni at 1.94–2.00 Å